Crystal structures (computed, ±0.05 eV per atom)

Mg5Si9
Space group P1 (No. 1), 28 atoms in the conventional cell
Cell: a = 5.970 Å, b = 7.450 Å, c = 12.736 Å, α = 87.82 °, β = 77.91 °, γ = 66.92 °
Mg ×1 at 0.0227 0.9575 0.2973; neighbours 6 Si at 2.77–3.03 Å, 4 Mg at 3.05–3.42 Å
Mg ×1 at 0.7709 0.0299 0.5914; neighbours 5 Si at 2.68–2.97 Å, 4 Mg at 3.42–3.51 Å
Mg ×1 at 0.3344 0.6146 0.4590; neighbours 6 Si at 2.75–2.96 Å, 5 Mg at 2.93–3.42 Å
Mg ×1 at 0.6425 0.5221 0.6319; neighbours 8 Si at 2.70–3.08 Å, 4 Mg at 3.05–3.47 Å
Mg ×1 at 0.8577 0.6498 0.4129; neighbours 6 Si at 2.71–2.95 Å, 6 Mg at 2.93–3.51 Å
Mg ×1 at 0.1862 0.2473 0.5227; neighbours 6 Si at 2.62–3.06 Å, 5 Mg at 3.13–3.51 Å
Mg ×1 at 0.7274 0.0908 0.9315; neighbours 7 Si at 2.69–3.08 Å, 3 Mg at 2.93–3.12 Å
Mg ×1 at 0.4745 0.0375 0.1526; neighbours 6 Si at 2.69–3.01 Å, 4 Mg at 2.99–3.18 Å
Mg ×1 at 0.7712 0.6733 0.9984; neighbours 6 Si at 2.77–3.05 Å, 3 Mg at 3.09–3.25 Å
Mg ×1 at 0.7861 0.2764 0.1172; neighbours 8 Si at 2.63–3.15 Å, 4 Mg at 2.93–3.35 Å
Si ×1 at 0.9557 0.3398 0.8017; neighbours 4 Si at 2.39–2.45 Å, 2 Mg at 2.97–3.08 Å
Si ×1 at 0.3336 0.4988 0.0410; neighbours 4 Si at 2.43–2.61 Å, 1 Mg at 2.91 Å
Si ×1 at 0.4478 0.8820 0.5565; neighbours 2 Si at 2.47–2.51 Å, 5 Mg at 2.62–2.75 Å
Si ×1 at 0.5226 0.2378 0.3342; neighbours 3 Si at 2.44–2.46 Å, 5 Mg at 2.77–2.96 Å
Si ×1 at 0.4376 0.2966 0.7626; neighbours 3 Si at 2.39–2.60 Å, 3 Mg at 2.76–3.03 Å
Si ×1 at 0.6302 0.6559 0.2271; neighbours 3 Si at 2.48–2.52 Å, 4 Mg at 2.82–2.95 Å
Si ×1 at 0.8900 0.7977 0.7817; neighbours 3 Si at 2.34–2.43 Å, 3 Mg at 2.69–2.97 Å
Si ×1 at 0.9982 0.3670 0.2563; neighbours 3 Si at 2.47 Å, 4 Mg at 2.63–3.03 Å
Si ×1 at 0.4561 0.8546 0.8042; neighbours 4 Si at 2.37–2.43 Å, 1 Mg at 3.07 Å
Si ×1 at 0.4466 0.9381 0.3642; neighbours 3 Si at 2.45–2.52 Å, 5 Mg at 2.72–2.90 Å
Si ×1 at 0.0233 0.8453 0.0926; neighbours 2 Si at 2.39–2.53 Å, 5 Mg at 2.77–3.06 Å
Si ×1 at 0.1616 0.3111 0.9521; neighbours 4 Si at 2.36–2.60 Å, 3 Mg at 2.77–3.08 Å
Si ×1 at 0.1025 0.0144 0.7197; neighbours 4 Si at 2.42–2.51 Å, 3 Mg at 2.79–3.06 Å
Si ×1 at 0.2875 0.5329 0.2482; neighbours 4 Si at 2.46–2.61 Å, 4 Mg at 2.81–3.00 Å
Si ×1 at 0.2973 0.9758 0.9857; neighbours 3 Si at 2.36–2.39 Å, 4 Mg at 2.69–3.15 Å
Si ×1 at 0.5191 0.5296 0.8555; neighbours 4 Si at 2.39–2.43 Å, 2 Mg at 2.79–3.05 Å
Si ×1 at 0.7901 0.3023 0.4353; neighbours 2 Si at 2.44–2.48 Å, 6 Mg at 2.70–2.85 Å
Si ×1 at 0.1268 0.5212 0.6670; neighbours 3 Si at 2.34–2.47 Å, 4 Mg at 2.67–3.02 Å
Volume 254.4 Å³ per formula unit, formation energy 2.55 eV per formula unit

LiSrAlSb2
Space group P3m1 (No. 156), 5 atoms in the conventional cell
Cell: a = 4.520 Å, c = 7.740 Å
Sr ×1 at 0.0000 0.0000 0.0265; neighbours 6 Sb at 3.21–3.44 Å, 3 Li at 3.70 Å, 6 Sr at 4.52 Å
Li ×1 at 0.3333 0.6667 0.3646; neighbours 4 Sb at 2.71–2.89 Å, 3 Sr at 3.70 Å
Al ×1 at 0.6667 0.3333 0.6030; neighbours 4 Sb at 2.59–2.81 Å
Sb ×1 at 0.6667 0.3333 0.2682; neighbours 1 Al at 2.59 Å, 3 Li at 2.71 Å, 3 Sr at 3.21 Å
Sb ×1 at 0.3333 0.6667 0.7377; neighbours 3 Al at 2.81 Å, 1 Li at 2.89 Å, 3 Sr at 3.44 Å
Volume 136.9 Å³ per formula unit, formation energy -3.72 eV per formula unit

Fe3O4
Space group Cmcm (No. 63), 28 atoms in the conventional cell
Cell: a = 2.938 Å, b = 9.827 Å, c = 10.302 Å
Fe ×4 at 0.0000 0.1275 0.7500; neighbours 3 O at 1.85–1.86 Å
Fe ×8 at 0.0000 0.8713 0.5733; neighbours 6 O at 1.94–2.10 Å
O ×4 at 0.0000 0.9395 0.7500; neighbours 3 Fe at 1.85–1.94 Å
O ×8 at 0.0000 0.2374 0.6024; neighbours 4 Fe at 1.86–2.10 Å
O ×4 at 0.5000 0.0000 0.5000; neighbours 4 Fe at 2.08 Å
Volume 74.4 Å³ per formula unit, formation energy -10.78 eV per formula unit

Cu3As
Space group I-43d (No. 220), 64 atoms in the conventional cell
Cell: a = 9.587 Å
Cu ×48 at 0.5658 0.1308 0.2193; neighbours 3 As at 2.40–2.59 Å, 8 Cu at 2.58–2.92 Å
As ×16 at 0.7182 0.7182 0.7182; neighbours 9 Cu at 2.40–2.59 Å
Volume 55.1 Å³ per formula unit, formation energy -0.18 eV per formula unit

---

Crystal structures (±1.2 kcal/mol per atom)

K10Co4O9
Space group P1 (No. 1), 23 atoms in the conventional cell
Cell: a = 6.658 Å, b = 9.025 Å, c = 9.101 Å, α = 60.71 °, β = 68.68 °, γ = 89.46 °
K ×1 at 0.0984 0.7174 0.0629; neighbours 4 O at 2.67–3.46 Å
K ×1 at 0.0546 0.7299 0.6649; neighbours 5 O at 2.61–3.09 Å
K ×1 at 0.2603 0.4681 0.4878; neighbours 4 O at 2.63–2.65 Å
K ×1 at 0.4435 0.1853 0.3381; neighbours 5 O at 2.62–3.25 Å
K ×1 at 0.5494 0.8810 0.1906; neighbours 5 O at 2.64–3.30 Å
K ×1 at 0.4543 0.1034 0.8216; neighbours 4 O at 2.66–2.89 Å
K ×1 at 0.5576 0.8111 0.6669; neighbours 5 O at 2.65–2.85 Å
K ×1 at 0.7387 0.5331 0.5270; neighbours 5 O at 2.61–3.19 Å
K ×1 at 0.9282 0.2685 0.3315; neighbours 4 O at 2.66–2.91 Å
K ×1 at 0.9036 0.2828 0.9330; neighbours 5 O at 2.64–3.44 Å
Co ×1 at 0.0333 0.9607 0.2594; neighbours 3 O at 1.80–1.97 Å
Co ×1 at 0.6557 0.6074 0.0461; neighbours 3 O at 1.80–1.89 Å
Co ×1 at 0.3793 0.3895 0.9345; neighbours 3 O at 1.79–1.92 Å
Co ×1 at 0.9648 0.0388 0.7392; neighbours 3 O at 1.80–1.97 Å
O ×1 at 0.1226 0.7573 0.3295; neighbours 1 Co at 1.80 Å, 5 K at 2.64–2.80 Å
O ×1 at 0.2799 0.1604 0.1262; neighbours 2 Co at 1.85–1.97 Å, 5 K at 2.63–3.44 Å
O ×1 at 0.2256 0.9721 0.7105; neighbours 1 Co at 1.80 Å, 5 K at 2.65–2.74 Å
O ×1 at 0.3088 0.5080 0.7409; neighbours 1 Co at 1.79 Å, 5 K at 2.61–2.85 Å
O ×1 at 0.6709 0.5012 0.2668; neighbours 1 Co at 1.80 Å, 6 K at 2.65–3.30 Å
O ×1 at 0.7699 0.0233 0.2965; neighbours 1 Co at 1.80 Å, 5 K at 2.62–2.75 Å
O ×1 at 0.6399 0.5053 0.9108; neighbours 2 Co at 1.89–1.92 Å, 5 K at 2.64–3.25 Å
O ×1 at 0.7014 0.8497 0.8910; neighbours 2 Co at 1.88–1.97 Å, 5 K at 2.70–3.46 Å
O ×1 at 0.8852 0.2462 0.6480; neighbours 1 Co at 1.80 Å, 5 K at 2.61–2.81 Å
Volume 434.7 Å³ per formula unit, formation energy -733 kcal/mol

Dy2TeO2
Space group I4/mmm (No. 139), 10 atoms in the conventional cell
Cell: a = 3.898 Å, c = 12.283 Å
Dy ×4 at 0.5000 0.5000 0.1607; neighbours 4 O at 2.24 Å, 4 Te at 3.39 Å
Te ×2 at 0.5000 0.5000 0.5000; neighbours 8 Dy at 3.39 Å
O ×4 at 0.0000 0.5000 0.2500; neighbours 4 Dy at 2.24 Å
Volume 93.3 Å³ per formula unit, formation energy -377 kcal/mol

LiGa3
Space group P6_3/mmc (No. 194), 8 atoms in the conventional cell
Cell: a = 5.718 Å, c = 4.628 Å
Li ×2 at 0.3333 0.6667 0.7500; neighbours 12 Ga at 2.84–2.86 Å
Ga ×6 at 0.1674 0.3348 0.2500; neighbours 4 Li at 2.84–2.86 Å, 8 Ga at 2.85–2.87 Å
Volume 65.5 Å³ per formula unit, formation energy -15 kcal/mol

CsRhH6N6O8
Space group P2_12_12_1 (No. 19), 88 atoms in the conventional cell
Cell: a = 6.914 Å, b = 11.523 Å, c = 13.131 Å
Cs ×4 at 0.2889 0.8786 0.9687; neighbours 11 O at 3.04–3.99 Å
H ×4 at 0.9196 0.1060 0.7136; neighbours 1 N at 1.02 Å
H ×4 at 0.0630 0.0029 0.7537; neighbours 1 N at 1.02 Å
H ×4 at 0.8807 0.0460 0.8255; neighbours 1 N at 1.02 Å
H ×4 at 0.5680 0.7163 0.6347; neighbours 1 N at 1.02 Å
H ×4 at 0.5570 0.8059 0.5366; neighbours 1 N at 1.02 Å
H ×4 at 0.4104 0.8242 0.6332; neighbours 1 N at 1.02 Å
Rh ×4 at 0.7368 0.9136 0.6835; neighbours 6 N at 2.02–2.06 Å
N ×4 at 0.7654 0.8022 0.8022; neighbours 2 O at 1.24 Å, 1 Rh at 2.03 Å
N ×4 at 0.7046 0.0249 0.5632; neighbours 2 O at 1.23 Å, 1 Rh at 2.05 Å
N ×4 at 0.9585 0.8344 0.6109; neighbours 2 O at 1.24 Å, 1 Rh at 2.02 Å
N ×4 at 0.5112 0.9906 0.7582; neighbours 2 O at 1.24 Å, 1 Rh at 2.05 Å
N ×4 at 0.9226 0.0296 0.7527; neighbours 3 H at 1.02 Å, 1 Rh at 2.06 Å
N ×4 at 0.5477 0.8006 0.6141; neighbours 3 H at 1.02 Å, 1 Rh at 2.06 Å
O ×4 at 0.0850 0.8922 0.5680; neighbours 1 N at 1.24 Å, 1 Cs at 3.07 Å
O ×4 at 0.9648 0.7272 0.6092; neighbours 1 N at 1.24 Å
O ×4 at 0.7913 0.1188 0.5624; neighbours 1 N at 1.24 Å, 2 Cs at 3.07–3.15 Å
O ×4 at 0.9263 0.7804 0.8382; neighbours 1 N at 1.24 Å, 2 Cs at 3.24–3.27 Å
O ×4 at 0.5414 0.0539 0.8324; neighbours 1 N at 1.24 Å, 1 Cs at 3.21 Å
O ×4 at 0.5981 0.9982 0.4915; neighbours 1 N at 1.23 Å, 1 Cs at 3.04 Å
O ×4 at 0.6189 0.7552 0.8377; neighbours 1 N at 1.24 Å, 2 Cs at 3.19 Å
O ×4 at 0.3430 0.9685 0.7320; neighbours 1 N at 1.24 Å, 2 Cs at 3.30–3.99 Å
Volume 261.6 Å³ per formula unit, formation energy -274 kcal/mol

Li4V2SiGeO10
Space group P-4m2 (No. 115), 18 atoms in the conventional cell
Cell: a = 6.418 Å, c = 4.446 Å
Li ×4 at 0.7446 0.7446 0.0000; neighbours 6 O at 2.03–2.48 Å
V ×2 at 0.0000 0.5000 0.5922; neighbours 5 O at 1.63–1.97 Å
Si ×1 at 0.5000 0.5000 0.5000; neighbours 4 O at 1.63 Å
Ge ×1 at 0.0000 0.0000 0.5000; neighbours 4 O at 1.74 Å
O ×2 at 0.0000 0.5000 0.2251; neighbours 1 V at 1.63 Å, 4 Li at 2.48 Å
O ×4 at 0.5000 0.7048 0.2829; neighbours 1 Si at 1.63 Å, 1 V at 1.97 Å, 2 Li at 2.03 Å
O ×4 at 0.0000 0.2155 0.7377; neighbours 1 Ge at 1.74 Å, 1 V at 1.94 Å, 2 Li at 2.03 Å
Volume 183.1 Å³ per formula unit, formation energy -1066 kcal/mol

RbOsNO3
Space group P2_12_12_1 (No. 19), 24 atoms in the conventional cell
Cell: a = 5.501 Å, b = 5.688 Å, c = 13.588 Å
Rb ×4 at 0.4729 0.2757 0.6263; neighbours 8 O at 2.86–3.47 Å, 3 N at 3.04–3.47 Å
Os ×4 at 0.0417 0.2658 0.8693; neighbours 1 N at 1.68 Å, 3 O at 1.74 Å
N ×4 at 0.9876 0.0410 0.9467; neighbours 1 Os at 1.68 Å, 3 Rb at 3.04–3.47 Å
O ×4 at 0.8573 0.2264 0.7662; neighbours 1 Os at 1.74 Å, 2 Rb at 2.86–3.47 Å
O ×4 at 0.3499 0.2560 0.8372; neighbours 1 Os at 1.75 Å, 3 Rb at 2.94–3.15 Å
O ×4 at 0.0282 0.0255 0.5685; neighbours 1 Os at 1.74 Å, 3 Rb at 2.89–3.46 Å
Volume 106.3 Å³ per formula unit, formation energy -122 kcal/mol

SrCoBiRuO6
Space group Pc (No. 7), 20 atoms in the conventional cell
Cell: a = 5.625 Å, b = 5.512 Å, c = 9.666 Å, β = 125.58 °
Sr ×2 at 0.2478 0.2352 0.2494; neighbours 12 O at 2.45–3.20 Å
Co ×2 at 0.5005 0.2640 0.0001; neighbours 6 O at 2.01–2.10 Å
Bi ×2 at 0.7623 0.7972 0.2516; neighbours 6 O at 2.20–2.91 Å
Ru ×2 at 0.0041 0.2586 0.5028; neighbours 6 O at 1.89–2.02 Å
O ×2 at 0.6890 0.8025 0.7574; neighbours 1 Ru at 2.00 Å, 1 Co at 2.09 Å, 1 Bi at 2.25 Å, 2 Sr at 2.45–3.20 Å
O ×2 at 0.7713 0.9656 0.0473; neighbours 1 Ru at 2.02 Å, 1 Co at 2.10 Å, 1 Bi at 2.21 Å, 2 Sr at 2.67–2.88 Å
O ×2 at 0.1721 0.9656 0.4623; neighbours 1 Ru at 2.02 Å, 1 Co at 2.09 Å, 1 Bi at 2.20 Å, 2 Sr at 2.77–2.78 Å
O ×2 at 0.8111 0.4826 0.0270; neighbours 1 Ru at 1.89 Å, 1 Co at 2.01 Å, 2 Sr at 2.52–3.12 Å, 1 Bi at 2.91 Å
O ×2 at 0.2220 0.4662 0.4601; neighbours 1 Ru at 1.89 Å, 1 Co at 2.03 Å, 2 Sr at 2.48–3.17 Å, 1 Bi at 2.83 Å
O ×2 at 0.3198 0.2414 0.7421; neighbours 1 Ru at 1.93 Å, 1 Co at 2.08 Å, 1 Bi at 2.45 Å, 2 Sr at 2.67–2.92 Å
Volume 121.9 Å³ per formula unit, formation energy -366 kcal/mol

Er11Sn10
Space group I4/mmm (No. 139), 84 atoms in the conventional cell
Cell: a = 11.438 Å, c = 16.640 Å
Er ×16 at 0.7514 0.5000 0.3122; neighbours 7 Sn at 3.03–3.40 Å, 10 Er at 3.61–4.52 Å
Er ×8 at 0.6775 0.6775 0.5000; neighbours 7 Sn at 2.88–3.47 Å, 10 Er at 3.82–4.06 Å
Er ×4 at 0.5000 0.5000 0.1677; neighbours 9 Sn at 3.34–3.64 Å, 8 Er at 3.75–3.93 Å
Er ×16 at 0.8305 0.5000 0.1023; neighbours 7 Sn at 3.01–3.22 Å, 8 Er at 3.40–4.06 Å
Sn ×8 at 0.0000 0.3565 0.0000; neighbours 8 Er at 2.88–3.35 Å, 1 Sn at 3.28 Å
Sn ×4 at 0.5000 0.5000 0.3867; neighbours 9 Er at 3.13–3.64 Å
Sn ×8 at 0.3707 0.3707 0.0000; neighbours 4 Sn at 2.96–3.17 Å, 7 Er at 3.13–3.49 Å
Sn ×4 at 0.0000 0.5000 0.2500; neighbours 8 Er at 3.03–3.13 Å
Sn ×16 at 0.7062 0.7062 0.1754; neighbours 2 Sn at 2.86–3.17 Å, 8 Er at 3.01–3.47 Å
Volume 544.2 Å³ per formula unit, formation energy -416 kcal/mol